Crystal structure (calculated, machine-learned potential, ±0.03 eV/atom)

Al5Sb3O16
Space group C2/m (No. 12), 48 atoms in the conventional cell
Cell: a = 9.381 Å, b = 11.590 Å, c = 4.333 Å, β = 91.10 °
Al ×8 at 0.2349 0.3676 0.4899; neighbours 6 O at 1.82–1.96 Å
Al ×2 at 0.0000 0.0000 0.5000; neighbours 6 O at 1.86–1.90 Å
Sb ×4 at 0.0000 0.7707 0.0000; neighbours 6 O at 1.94–2.05 Å
Sb ×2 at 0.0000 0.5000 0.0000; neighbours 6 O at 1.96–1.98 Å
O ×8 at 0.1649 0.2435 0.2799; neighbours 2 Al at 1.82–1.87 Å, 1 Sb at 1.95 Å
O ×8 at 0.9072 0.8860 0.2528; neighbours 2 Al at 1.90–1.94 Å, 1 Sb at 1.94 Å
O ×4 at 0.3255 0.5000 0.6969; neighbours 3 Al at 1.86–1.96 Å
O ×8 at 0.9128 0.6315 0.2176; neighbours 1 Al at 1.90 Å, 2 Sb at 1.98–2.05 Å
O ×4 at 0.1575 0.5000 0.3025; neighbours 2 Al at 1.88 Å, 1 Sb at 1.96 Å
Volume 235.5 Å³ per formula unit, formation energy −2.405 eV/atom

* * *

Crystal structure (±0.7 kcal/mol per atom)

### Sr2AlSbO6
Space group Fm-3m (No. 225), 40 atoms in the conventional cell
Cell: a = 7.729 Å
Sr ×8 at 0.7500 0.2500 0.2500; neighbours 12 O at 2.73 Å
Al ×4 at 0.5000 0.0000 0.0000; neighbours 6 O at 1.91 Å
Sb ×4 at 0.0000 0.0000 0.0000; neighbours 6 O at 1.96 Å
O ×24 at 0.7467 0.0000 0.0000; neighbours 1 Al at 1.91 Å, 1 Sb at 1.96 Å, 4 Sr at 2.73 Å
Volume 115.4 Å³ per formula unit, formation energy -672 kcal/mol
Same arrangement of atoms: K2AgInF6, Sr2TiSnO6, Cs2AgNdCl6, Ba2LuNbO6